Relaxed crystal structures (computed, from a machine-learned potential, ±5 kJ/mol per atom)

### Sr2LuBiO6
Space group P2_1/c (No. 14), 20 atoms in the conventional cell
Cell: a = 5.825 Å, b = 5.915 Å, c = 10.113 Å, β = 125.07 °
Sr ×4 at 0.2595 0.5404 0.7501
Lu ×2 at 0.0000 0.5000 0.0000
Bi ×2 at 0.5000 0.0000 0.0000
O ×4 at 0.2587 0.2971 0.5441
O ×4 at 0.3454 0.7852 0.5456
O ×4 at 0.1719 0.9736 0.7567
Volume 142.6 Å³ per formula unit, formation energy -2640 kJ/mol

---

### LiCuVO4
Space group C2/c (No. 15), 28 atoms in the conventional cell
Cell: a = 5.809 Å, b = 8.308 Å, c = 6.333 Å, β = 98.09 °
Li ×4 at 0.5000 0.1684 0.7500
V ×4 at 0.5000 0.1499 0.2500
Cu ×4 at 0.5000 0.5000 0.0000
O ×8 at 0.5058 0.2656 0.0295
O ×8 at 0.7345 0.0189 0.2775
Volume 75.6 Å³ per formula unit, formation energy -1336 kJ/mol

---

### CrXeF10
Space group Pbca (No. 61), 192 atoms in the conventional cell
Cell: a = 8.335 Å, b = 18.052 Å, c = 18.001 Å
Cr ×8 at 0.5531 0.8263 0.6632
Cr ×8 at 0.6758 0.9275 0.8309
Xe ×8 at 0.2304 0.7150 0.5959
Xe ×8 at 0.2491 0.0359 0.8767
F ×8 at 0.1513 0.6317 0.5520
F ×8 at 0.2115 0.6544 0.6791
F ×8 at 0.0111 0.7310 0.6051
F ×8 at 0.2217 0.7463 0.4984
F ×8 at 0.4180 0.6641 0.5747
F ×8 at 0.2520 0.1219 0.9295
F ×8 at 0.0821 0.0179 0.9423
F ×8 at 0.3858 0.0115 0.9539
F ×8 at 0.4056 0.0880 0.8252
F ×8 at 0.0986 0.0914 0.8247
F ×8 at 0.6916 0.7571 0.6548
F ×8 at 0.4566 0.8041 0.5748
F ×8 at 0.4042 0.7678 0.7043
F ×8 at 0.6356 0.8494 0.7595
F ×8 at 0.6720 0.8962 0.6204
F ×8 at 0.7179 0.9959 0.8938
F ×8 at 0.4622 0.9463 0.8341
F ×8 at 0.6983 0.9853 0.7513
F ×8 at 0.9007 0.9055 0.8228
F ×8 at 0.6571 0.8545 0.8967
Volume 169.3 Å³ per formula unit, formation energy -1546 kJ/mol

---

### Sr3CaAl8H24C8O44
Space group Pm (No. 6), 88 atoms in the conventional cell
Cell: a = 9.042 Å, b = 5.588 Å, c = 15.922 Å, β = 90.24 °
Sr: neighbours 9 O at 2.44–2.89 Å
Ca: neighbours 9 O at 2.35–2.88 Å
Al: neighbours 6 O at 1.83–1.93 Å
H: neighbours 1 O at 0.97–0.99 Å
C: neighbours 3 O at 1.25–1.30 Å
O: neighbours 0 to 2 H at 0.97–0.99 Å, 0 to 2 Al at 1.83–1.93 Å, 0 to 3 Sr at 2.44–2.89 Å, 0 to 2 Ca at 2.35–2.88 Å, 0 to 1 C at 1.25–1.30 Å
Volume 804.4 Å³ per formula unit, formation energy -17478 kJ/mol

---

### CsMg14Bi
Space group Cm (No. 8), 32 atoms in the conventional cell
Cell: a = 11.387 Å, b = 6.672 Å, c = 10.837 Å, β = 90.02 °
Cs ×2 at 0.7907 0.5000 0.1257
Mg ×2 at 0.8424 0.5000 0.6253
Mg ×2 at 0.8418 0.0000 0.6253
Mg ×4 at 0.5602 0.7831 0.1253
Mg ×4 at 0.5909 0.7652 0.6254
Mg ×4 at 0.4239 0.7488 0.3928
Mg ×4 at 0.4240 0.7497 0.8578
Mg ×2 at 0.6636 0.5000 0.4087
Mg ×2 at 0.6637 0.5000 0.8420
Mg ×2 at 0.6709 0.0000 0.3684
Mg ×2 at 0.6705 0.0000 0.8819
Bi ×2 at 0.8634 0.0000 0.1205
Volume 411.6 Å³ per formula unit, formation energy 168 kJ/mol

---

### MnPO4
Space group Pna2_1 (No. 33), 24 atoms in the conventional cell
Cell: a = 8.706 Å, b = 4.675 Å, c = 7.599 Å
Mn ×4 at 0.1324 0.0645 0.7932
P ×4 at 0.5614 0.9647 0.5367
O ×4 at 0.4140 0.8271 0.4684
O ×4 at 0.6742 0.0103 0.3860
O ×4 at 0.9812 0.7628 0.1108
O ×4 at 0.6337 0.7906 0.6847
Volume 77.3 Å³ per formula unit, formation energy -1298 kJ/mol

---

### OsH9N7Cl2
Space group P1 (No. 1), 76 atoms in the conventional cell
Cell: a = 8.268 Å, b = 8.644 Å, c = 12.629 Å, α = 89.48 °, β = 89.92 °, γ = 89.92 °
H: neighbours 1 N at 1.02–1.04 Å
Os: neighbours 5 N at 1.69–2.17 Å
N: neighbours 0 to 1 N at 1.10 Å, 0 to 3 H at 1.02–1.04 Å, 0 to 1 Os at 1.69–2.17 Å
Volume 225.6 Å³ per formula unit, formation energy -248 kJ/mol

---

### CsCoO2
Space group Fd-3m (No. 227), 32 atoms in the conventional cell, origin choice 2
Cell: a = 8.405 Å
Cs ×8 at 0.8750 0.8750 0.3750
Co ×8 at 0.6250 0.6250 0.1250
O ×16 at 0.5000 0.5000 0.0000
Volume 74.2 Å³ per formula unit, formation energy -536 kJ/mol
Same arrangement of atoms: CsNiO2, CsRuN2, RbAlO2, CsFeO2

* * *

Relaxed crystal structures (±0.05 eV per atom)

### KAsO3
Space group P-1 (No. 2), 30 atoms in the conventional cell
Cell: a = 7.514 Å, b = 7.515 Å, c = 10.244 Å, α = 85.79 °, β = 68.71 °, γ = 73.18 °
K ×2; neighbours 6 O at 2.64–2.88 Å
K ×2; neighbours 8 O at 2.63–3.17 Å
K ×2; neighbours 6 O at 2.66–3.24 Å
As ×2; neighbours 4 O at 1.63–1.77 Å
As ×2; neighbours 4 O at 1.63–1.77 Å
As ×2; neighbours 4 O at 1.63–1.76 Å
O ×2; neighbours 1 As at 1.63 Å, 3 K at 2.66–2.79 Å
O ×2; neighbours 1 As at 1.63 Å, 3 K at 2.64–3.24 Å
O ×2; neighbours 2 As at 1.77 Å, 1 K at 3.14 Å
O ×2; neighbours 2 As at 1.76 Å
O ×2; neighbours 1 As at 1.63 Å, 3 K at 2.75–2.88 Å
O ×2; neighbours 1 As at 1.63 Å, 3 K at 2.66–2.86 Å
O ×2; neighbours 2 As at 1.76 Å, 1 K at 3.17 Å
O ×2; neighbours 1 As at 1.63 Å, 3 K at 2.63–2.84 Å
O ×2; neighbours 1 As at 1.63 Å, 3 K at 2.65–3.01 Å
Volume 85.9 Å³ per formula unit, formation energy -8.93 eV per formula unit

---

### HoPdSn
Space group Pnma (No. 62), 12 atoms in the conventional cell
Cell: a = 7.071 Å, b = 4.568 Å, c = 7.846 Å
Ho ×4; neighbours 6 Pd at 3.05–3.32 Å, 6 Sn at 3.15–3.26 Å, 6 Ho at 3.60–4.57 Å
Sn ×4; neighbours 4 Pd at 2.65–2.84 Å, 6 Ho at 3.15–3.26 Å
Pd ×4; neighbours 4 Sn at 2.65–2.84 Å, 6 Ho at 3.05–3.32 Å
Volume 63.4 Å³ per formula unit, formation energy -3.17 eV per formula unit

---

### AsI2F6
Space group P1 (No. 1), 18 atoms in the conventional cell
Cell: a = 6.624 Å, b = 7.659 Å, c = 8.358 Å, α = 108.79 °, β = 93.31 °, γ = 114.03 °
As ×1; neighbours 6 F at 1.71–1.75 Å
As ×1; neighbours 6 F at 1.71–1.75 Å
I ×1; neighbours 2 I at 2.70–2.96 Å
I ×1; neighbours 3 I at 2.65–2.96 Å
I ×1; neighbours 2 I at 2.70–2.95 Å
I ×1; neighbours 1 I at 2.65 Å
F ×1; neighbours 1 As at 1.71 Å
F ×1; neighbours 1 As at 1.71 Å
F ×1; neighbours 1 As at 1.75 Å
F ×1; neighbours 1 As at 1.73 Å
F ×1; neighbours 1 As at 1.75 Å
F ×1; neighbours 1 As at 1.71 Å
F ×1; neighbours 1 As at 1.73 Å
F ×1; neighbours 1 As at 1.71 Å
F ×1; neighbours 1 As at 1.73 Å
F ×1; neighbours 1 As at 1.72 Å
F ×1; neighbours 1 As at 1.72 Å
F ×1; neighbours 1 As at 1.73 Å
Volume 178.9 Å³ per formula unit, formation energy -15.37 eV per formula unit

---

### K2SnGe3O9
Space group P-3c1 (No. 165), 90 atoms in the conventional cell
Cell: a = 11.980 Å, c = 10.477 Å
K ×12; neighbours 9 O at 2.58–3.30 Å, 1 Ge at 3.07 Å
Sn ×4; neighbours 6 O at 2.04 Å
Sn ×2; neighbours 6 O at 2.03 Å
Ge ×12; neighbours 4 O at 1.73–1.75 Å
Ge ×6; neighbours 4 O at 1.71–1.79 Å, 2 K at 3.07 Å
O ×12; neighbours 2 Ge at 1.75–1.79 Å, 2 K at 2.58–2.92 Å
O ×12; neighbours 1 Ge at 1.71 Å, 1 Sn at 2.03 Å, 1 K at 2.89 Å
O ×12; neighbours 1 Ge at 1.73 Å, 1 Sn at 2.04 Å, 2 K at 2.62–3.09 Å
O ×12; neighbours 1 Ge at 1.73 Å, 1 Sn at 2.04 Å, 3 K at 2.67–3.30 Å
O ×6; neighbours 2 Ge at 1.75 Å, 2 K at 2.97 Å
Volume 217.0 Å³ per formula unit, formation energy -30.46 eV per formula unit

---

### KAg2SbS3
Space group P-1 (No. 2), 28 atoms in the conventional cell
Cell: a = 6.723 Å, b = 9.297 Å, c = 10.862 Å, α = 90.86 °, β = 92.92 °, γ = 90.71 °
K ×2; neighbours 7 S at 3.12–3.37 Å
K ×2; neighbours 7 S at 3.15–3.96 Å
Ag ×2; neighbours 3 S at 2.55–2.57 Å, 1 Sb at 2.96 Å
Ag ×2; neighbours 4 S at 2.56–2.73 Å
Ag ×2; neighbours 3 S at 2.51–2.63 Å, 1 Sb at 2.86 Å
Ag ×2; neighbours 4 S at 2.55–2.66 Å
Sb ×2; neighbours 3 S at 2.41–2.45 Å, 1 Ag at 2.96 Å
Sb ×2; neighbours 3 S at 2.42–2.44 Å, 1 Ag at 2.86 Å
S ×2; neighbours 1 Sb at 2.41 Å, 3 Ag at 2.55–2.66 Å, 1 K at 3.17 Å
S ×2; neighbours 1 Sb at 2.43 Å, 2 Ag at 2.55–2.60 Å, 3 K at 3.18–3.37 Å
S ×2; neighbours 1 Sb at 2.45 Å, 2 Ag at 2.57–2.60 Å, 4 K at 3.28–3.96 Å
S ×2; neighbours 1 Sb at 2.44 Å, 3 Ag at 2.51–2.73 Å, 1 K at 3.15 Å
S ×2; neighbours 1 Sb at 2.42 Å, 2 Ag at 2.52–2.55 Å, 2 K at 3.12–3.17 Å
S ×2; neighbours 1 Sb at 2.44 Å, 2 Ag at 2.55 Å, 3 K at 3.18–3.35 Å
Volume 169.5 Å³ per formula unit, formation energy -3.77 eV per formula unit

---

### Ba2EuMoO6
Space group Fm-3m (No. 225), 40 atoms in the conventional cell
Cell: a = 8.432 Å
Ba ×8; neighbours 12 O at 2.98 Å
Eu ×4; neighbours 6 O at 2.26 Å
Mo ×4; neighbours 6 O at 1.96 Å
O ×24; neighbours 1 Mo at 1.96 Å, 1 Eu at 2.26 Å, 4 Ba at 2.98 Å
Volume 149.9 Å³ per formula unit, formation energy -29.40 eV per formula unit

---

### LaH2P2O9
Space group P2_1/c (No. 14), 56 atoms in the conventional cell
Cell: a = 7.738 Å, b = 7.188 Å, c = 13.647 Å, β = 96.49 °
La ×4; neighbours 9 O at 2.35–3.28 Å
P ×4; neighbours 1 H at 1.39 Å, 3 O at 1.50–1.54 Å
P ×4; neighbours 1 H at 1.39 Å, 3 O at 1.49–1.70 Å
H ×4; neighbours 1 P at 1.39 Å
H ×4; neighbours 1 P at 1.39 Å
O ×4; neighbours 1 P at 1.53 Å, 2 La at 2.45–2.62 Å
O ×4; neighbours 1 P at 1.54 Å, 2 La at 2.47–2.57 Å
O ×4; neighbours 1 P at 1.50 Å, 1 La at 2.35 Å
O ×4; neighbours 1 P at 1.49 Å, 1 La at 2.45 Å
O ×4; neighbours 1 O at 1.33 Å, 1 P at 1.70 Å
O ×4; neighbours 1 P at 1.49 Å, 1 La at 2.48 Å
O ×4; neighbours 1 O at 1.21 Å, 1 La at 3.28 Å
O ×4; neighbours 1 O at 1.33 Å, 1 La at 3.19 Å
O ×4; neighbours 1 O at 1.21 Å
Volume 188.6 Å³ per formula unit, formation energy -23.52 eV per formula unit

---

### Pr2AgSb3
Space group P1 (No. 1), 6 atoms in the conventional cell
Cell: a = 3.293 Å, b = 4.279 Å, c = 11.985 Å, α = 79.84 °, β = 82.77 °, γ = 89.92 °
Pr ×1; neighbours 8 Sb at 3.26–3.43 Å, 5 Pr at 3.29–4.28 Å
Pr ×1; neighbours 8 Sb at 3.22–3.47 Å, 5 Pr at 3.29–4.28 Å, 2 Ag at 3.82 Å
Ag ×1; neighbours 4 Sb at 2.72–2.80 Å, 2 Ag at 3.29 Å, 2 Pr at 3.82 Å
Sb ×1; neighbours 2 Ag at 2.72 Å, 4 Pr at 3.22 Å, 2 Sb at 3.29 Å
Sb ×1; neighbours 2 Ag at 2.80 Å, 4 Pr at 3.26 Å, 2 Sb at 3.29 Å
Sb ×1; neighbours 2 Sb at 3.29 Å, 8 Pr at 3.36–3.47 Å
Volume 164.9 Å³ per formula unit, formation energy -4.19 eV per formula unit